## Crystal structures (calculated, from a machine-learned potential, ±0.03 eV/atom)

PbSnO3
Space group Pbam (No. 55), 40 atoms in the conventional cell
Cell: a = 5.726 Å, b = 11.544 Å, c = 8.033 Å
Sn ×8; neighbours 6 O at 2.03–2.10 Å
Pb ×4; neighbours 8 O at 2.42–3.07 Å
Pb ×4; neighbours 8 O at 2.52–2.89 Å
O ×4; neighbours 2 Sn at 2.03 Å, 2 Pb at 2.75 Å
O ×4; neighbours 2 Sn at 2.07 Å, 4 Pb at 2.52–3.07 Å
O ×8; neighbours 2 Sn at 2.03–2.10 Å, 3 Pb at 2.42–2.89 Å
O ×4; neighbours 2 Sn at 2.06 Å, 2 Pb at 2.48–2.61 Å
O ×4; neighbours 2 Sn at 2.04 Å, 2 Pb at 2.58–2.63 Å
Volume 66.4 Å³ per formula unit, formation energy -1.596 eV/atom

---

MgV4O2F12
Space group P1 (No. 1), 19 atoms in the conventional cell
Cell: a = 5.317 Å, b = 6.263 Å, c = 8.234 Å, α = 75.75 °, β = 75.40 °, γ = 83.80 °
Mg ×1; neighbours 5 F at 1.92–2.06 Å, 1 O at 2.27 Å
V ×1; neighbours 5 F at 1.84–2.01 Å, 1 O at 2.04 Å
V ×1; neighbours 2 O at 1.68–2.00 Å, 4 F at 1.76–2.20 Å
V ×1; neighbours 5 F at 1.89–2.03 Å, 1 O at 1.99 Å
V ×1; neighbours 5 F at 1.69–2.02 Å, 1 O at 1.82 Å
O ×1; neighbours 2 V at 1.68–2.04 Å, 1 Mg at 2.27 Å
O ×1; neighbours 3 V at 1.82–2.00 Å
F ×1; neighbours 1 V at 1.91 Å, 1 Mg at 1.92 Å
F ×1; neighbours 2 V at 1.89–1.97 Å
F ×1; neighbours 1 V at 1.76 Å
F ×1; neighbours 2 V at 2.01–2.12 Å, 1 Mg at 2.06 Å
F ×1; neighbours 1 V at 1.85 Å, 1 Mg at 1.97 Å
F ×1; neighbours 3 V at 1.98–2.20 Å
F ×1; neighbours 1 V at 1.89 Å, 1 Mg at 1.95 Å
F ×1; neighbours 2 V at 1.91–1.99 Å
F ×1; neighbours 1 V at 1.69 Å
F ×1; neighbours 2 V at 1.91–2.02 Å
F ×1; neighbours 2 V at 1.86–2.03 Å
F ×1; neighbours 1 V at 1.84 Å, 1 Mg at 2.01 Å
Volume 256.9 Å³ per formula unit, formation energy -2.959 eV/atom